Crystal structures (calculated, machine-learned potential, ±0.05 eV/atom)

MgV8O8F8
Space group P1 (No. 1), 25 atoms in the conventional cell
Cell: a = 4.814 Å, b = 5.533 Å, c = 10.299 Å, α = 95.40 °, β = 90.54 °, γ = 90.45 °
Mg ×1 at 0.4938 0.1296 0.8603; neighbours 3 O at 1.90–1.99 Å, 3 F at 1.91–2.28 Å
V ×1 at 0.4797 0.2641 0.2681; neighbours 3 O at 1.90–1.96 Å, 3 F at 2.03–2.28 Å
V ×1 at 0.5104 0.5456 0.0037; neighbours 3 O at 1.86–2.13 Å, 3 F at 2.01–2.05 Å
V ×1 at 0.5257 0.6958 0.7156; neighbours 3 O at 1.85–1.99 Å, 3 F at 1.98–2.40 Å, 1 V at 2.81 Å
V ×1 at 0.4902 0.9906 0.5080; neighbours 3 O at 1.99 Å, 3 F at 2.00–2.06 Å, 1 V at 2.81 Å
V ×1 at 0.9871 0.7608 0.2380; neighbours 3 O at 1.95–2.05 Å, 3 F at 2.05–2.10 Å, 1 V at 2.77 Å
V ×1 at 0.0081 0.2490 0.7510; neighbours 3 F at 2.04–2.11 Å, 3 O at 2.10–2.16 Å
V ×1 at 0.9843 0.4793 0.4744; neighbours 3 O at 1.86–2.00 Å, 3 F at 2.03–2.10 Å
V ×1 at 0.0179 0.0281 0.0247; neighbours 3 O at 1.86–1.98 Å, 3 F at 2.06–2.22 Å, 1 V at 2.77 Å
O ×1 at 0.8132 0.4634 0.3111; neighbours 3 V at 1.86–2.05 Å
O ×1 at 0.8015 0.7460 0.0682; neighbours 3 V at 1.86–1.96 Å
O ×1 at 0.6549 0.4495 0.8247; neighbours 3 V at 1.95–2.14 Å, 1 Mg at 1.99 Å
O ×1 at 0.7010 0.7050 0.5575; neighbours 3 V at 1.85–2.00 Å
O ×1 at 0.3127 0.2725 0.4347; neighbours 3 V at 1.90–1.99 Å
O ×1 at 0.3429 0.0080 0.6886; neighbours 1 Mg at 1.96 Å, 3 V at 1.99–2.16 Å
O ×1 at 0.1861 0.2992 0.9387; neighbours 1 Mg at 1.90 Å, 3 V at 1.98–2.13 Å
O ×1 at 0.2050 0.0476 0.1843; neighbours 3 V at 1.86–2.02 Å
F ×1 at 0.8118 0.2044 0.5673; neighbours 3 V at 2.00–2.10 Å
F ×1 at 0.8247 0.9473 0.8284; neighbours 1 Mg at 1.91 Å, 3 V at 2.11–2.23 Å
F ×1 at 0.6683 0.2313 0.0653; neighbours 3 V at 2.05–2.28 Å, 1 Mg at 2.28 Å
F ×1 at 0.6816 0.9729 0.3290; neighbours 3 V at 2.03–2.06 Å
F ×1 at 0.3305 0.8254 0.9243; neighbours 3 V at 2.01–2.40 Å, 1 Mg at 2.02 Å
F ×1 at 0.3181 0.5501 0.1789; neighbours 3 V at 2.03–2.06 Å
F ×1 at 0.1754 0.5257 0.6597; neighbours 3 V at 1.98–2.10 Å
F ×1 at 0.1890 0.7756 0.4203; neighbours 3 V at 2.02–2.10 Å
Volume 273.1 Å³ per formula unit, formation energy -2.697 eV/atom

Y4Rh6Pb19
Space group P1 (No. 1), 29 atoms in the conventional cell
Cell: a = 8.896 Å, b = 9.699 Å, c = 10.033 Å, α = 106.96 °, β = 106.42 °, γ = 105.77 °
Y ×1 at 0.0285 0.9498 0.6211; neighbours 3 Rh at 2.78–3.39 Å, 9 Pb at 3.06–3.59 Å
Y ×1 at 0.2853 0.3536 0.3104; neighbours 1 Rh at 2.79 Å, 11 Pb at 3.15–4.04 Å, 2 Y at 3.95–4.08 Å
Y ×1 at 0.7913 0.1348 0.0676; neighbours 9 Pb at 3.05–3.74 Å, 1 Rh at 3.12 Å, 2 Y at 3.95–4.08 Å
Y ×1 at 0.0512 0.5246 0.0240; neighbours 2 Rh at 2.86–2.93 Å, 10 Pb at 3.13–4.08 Å, 2 Y at 4.08 Å
Rh ×1 at 0.6645 0.9806 0.4613; neighbours 7 Pb at 2.71–3.15 Å, 2 Rh at 2.93–2.99 Å, 1 Y at 3.32 Å
Rh ×1 at 0.4130 0.0197 0.5991; neighbours 6 Pb at 2.70–2.88 Å, 2 Rh at 2.82–2.99 Å, 1 Y at 3.39 Å
Rh ×1 at 0.2351 0.4606 0.8374; neighbours 7 Pb at 2.70–3.39 Å, 1 Y at 2.86 Å, 1 Rh at 2.86 Å
Rh ×1 at 0.3926 0.5272 0.1523; neighbours 6 Pb at 2.68–3.01 Å, 2 Y at 2.79–2.93 Å, 1 Rh at 2.86 Å
Rh ×1 at 0.1830 0.7372 0.5700; neighbours 6 Pb at 2.69–2.89 Å, 1 Y at 2.78 Å, 1 Rh at 2.82 Å
Rh ×1 at 0.7124 0.2349 0.3567; neighbours 6 Pb at 2.68–2.85 Å, 1 Rh at 2.93 Å, 1 Y at 3.12 Å
Pb ×1 at 0.0691 0.6616 0.7709; neighbours 2 Rh at 2.69–2.86 Å, 5 Pb at 3.15–3.44 Å, 2 Y at 3.21–3.59 Å
Pb ×1 at 0.9873 0.4437 0.3655; neighbours 2 Rh at 2.68 Å, 3 Y at 3.15–3.89 Å, 3 Pb at 3.20–3.63 Å
Pb ×1 at 0.6963 0.9409 0.7227; neighbours 2 Rh at 2.71–2.88 Å, 2 Y at 3.15–3.38 Å, 5 Pb at 3.27–3.47 Å
Pb ×1 at 0.4057 0.0825 0.3493; neighbours 3 Rh at 2.69–2.82 Å, 1 Y at 3.18 Å, 5 Pb at 3.21–3.50 Å
Pb ×1 at 0.1465 0.2187 0.9442; neighbours 2 Rh at 2.87–2.88 Å, 4 Y at 3.17–3.68 Å, 4 Pb at 3.32–3.57 Å
Pb ×1 at 0.6007 0.5736 0.9824; neighbours 2 Rh at 2.88 Å, 5 Pb at 3.12–3.48 Å, 1 Y at 4.08 Å
Pb ×1 at 0.0542 0.9257 0.0570; neighbours 5 Pb at 3.21–3.44 Å, 3 Y at 3.49–3.80 Å
Pb ×1 at 0.8983 0.0373 0.3305; neighbours 2 Rh at 2.77–2.85 Å, 3 Y at 3.05–4.04 Å, 5 Pb at 3.14–3.48 Å
Pb ×1 at 0.6781 0.4730 0.5727; neighbours 1 Rh at 2.82 Å, 6 Pb at 3.12–3.50 Å, 1 Y at 3.36 Å
Pb ×1 at 0.3860 0.9908 0.8545; neighbours 2 Rh at 2.73–2.83 Å, 7 Pb at 3.21–3.64 Å, 2 Y at 3.21–3.27 Å
Pb ×1 at 0.2762 0.2471 0.6020; neighbours 2 Rh at 2.79–2.84 Å, 5 Pb at 3.17–3.43 Å, 2 Y at 3.21–3.39 Å
Pb ×1 at 0.3522 0.7368 0.3791; neighbours 4 Rh at 2.75–2.83 Å, 7 Pb at 3.09–3.63 Å, 2 Y at 3.38–3.42 Å
Pb ×1 at 0.6702 0.2830 0.8170; neighbours 1 Rh at 2.70 Å, 7 Pb at 3.14–3.61 Å, 2 Y at 3.19–3.31 Å
Pb ×1 at 0.6896 0.6873 0.3930; neighbours 2 Rh at 2.68–2.81 Å, 2 Y at 3.06–3.81 Å, 5 Pb at 3.12–3.47 Å
Pb ×1 at 0.4669 0.8284 0.1066; neighbours 3 Rh at 3.01–3.39 Å, 5 Pb at 3.12–3.48 Å, 2 Y at 3.74 Å
Pb ×1 at 0.9916 0.7414 0.2867; neighbours 1 Rh at 2.89 Å, 6 Pb at 3.09–3.48 Å, 2 Y at 3.13–3.24 Å
Pb ×1 at 0.9127 0.2732 0.6413; neighbours 3 Rh at 2.70–2.76 Å, 6 Pb at 3.15–3.44 Å, 2 Y at 3.53 Å
Pb ×1 at 0.4038 0.6115 0.6841; neighbours 2 Rh at 2.74–2.86 Å, 7 Pb at 3.17–3.64 Å, 1 Y at 3.50 Å
Pb ×1 at 0.5575 0.3203 0.1405; neighbours 2 Rh at 2.70–2.78 Å, 2 Y at 3.20–3.36 Å, 6 Pb at 3.21–3.61 Å
Volume 732.6 Å³ per formula unit, formation energy -0.195 eV/atom

Ho2AlSi2
Space group Immm (No. 71), 10 atoms in the conventional cell
Cell: a = 4.038 Å, b = 5.667 Å, c = 8.582 Å
Ho ×4 at 0.0000 0.0000 0.2107; neighbours 6 Si at 2.96 Å, 4 Al at 3.20–3.36 Å, 7 Ho at 3.54–4.04 Å
Al ×2 at 0.5000 0.0000 0.5000; neighbours 4 Si at 2.60 Å, 8 Ho at 3.20–3.36 Å
Si ×4 at 0.5000 0.7893 0.0000; neighbours 1 Si at 2.39 Å, 2 Al at 2.60 Å, 6 Ho at 2.96 Å
Volume 98.2 Å³ per formula unit, formation energy -0.779 eV/atom

Fe6OF11
Space group P1 (No. 1), 18 atoms in the conventional cell
Cell: a = 5.681 Å, b = 5.696 Å, c = 7.388 Å, α = 74.09 °, β = 73.80 °, γ = 70.72 °
Fe ×1 at 0.3485 0.3339 0.1611; neighbours 5 F at 1.99–2.22 Å, 1 O at 2.02 Å
Fe ×1 at 0.6714 0.6631 0.3307; neighbours 6 F at 1.98–2.12 Å
Fe ×1 at 0.3385 0.3239 0.6693; neighbours 6 F at 2.01–2.11 Å
Fe ×1 at 0.6677 0.6402 0.8467; neighbours 1 O at 1.80 Å, 5 F at 1.98–2.10 Å
Fe ×1 at 0.0019 0.9934 0.5000; neighbours 6 F at 1.97–2.14 Å
Fe ×1 at 0.9805 0.0266 0.9983; neighbours 1 O at 1.92 Å, 5 F at 2.05–2.12 Å
O ×1 at 0.6972 0.3251 0.9914; neighbours 3 Fe at 1.80–2.02 Å
F ×1 at 0.9728 0.3620 0.3318; neighbours 3 Fe at 1.98–2.13 Å
F ×1 at 0.6320 0.0073 0.6784; neighbours 3 Fe at 2.01–2.14 Å
F ×1 at 0.1034 0.0963 0.6945; neighbours 3 Fe at 1.97–2.12 Å
F ×1 at 0.7654 0.7729 0.0281; neighbours 3 Fe at 1.98–2.11 Å
F ×1 at 0.4293 0.4347 0.3727; neighbours 3 Fe at 2.01–2.10 Å
F ×1 at 0.2345 0.2413 0.9648; neighbours 3 Fe at 1.99–2.11 Å
F ×1 at 0.5617 0.5711 0.6347; neighbours 3 Fe at 2.00–2.12 Å
F ×1 at 0.9048 0.8938 0.3009; neighbours 3 Fe at 1.98–2.12 Å
F ×1 at 0.0180 0.6224 0.6764; neighbours 3 Fe at 2.02–2.14 Å
F ×1 at 0.3708 0.9660 0.3317; neighbours 3 Fe at 1.99–2.11 Å
F ×1 at 0.3016 0.7261 0.9885; neighbours 3 Fe at 2.01–2.22 Å
Volume 212.3 Å³ per formula unit, formation energy -2.382 eV/atom

BaGd2Mn2O7
Space group P4_2/mnm (No. 136), 48 atoms in the conventional cell
Cell: a = 5.486 Å, c = 20.121 Å
Ba ×4 at 0.2434 0.2434 0.0000; neighbours 12 O at 2.68–3.19 Å
Gd ×8 at 0.2285 0.2285 0.1837; neighbours 9 O at 2.21–3.21 Å
Mn ×8 at 0.2458 0.2458 0.3984; neighbours 6 O at 1.95–2.24 Å
O ×4 at 0.2696 0.7304 0.0000; neighbours 2 Mn at 2.05 Å, 4 Ba at 2.68–2.82 Å
O ×8 at 0.0000 0.5000 0.3881; neighbours 2 Mn at 1.95 Å, 2 Gd at 2.42 Å, 2 Ba at 2.97 Å
O ×4 at 0.0000 0.0000 0.0991; neighbours 2 Mn at 1.97 Å, 2 Gd at 2.46 Å, 2 Ba at 2.75 Å
O ×4 at 0.0000 0.0000 0.3762; neighbours 2 Mn at 1.96 Å, 2 Gd at 2.43 Å, 2 Ba at 3.19 Å
O ×8 at 0.3046 0.3046 0.2895; neighbours 5 Gd at 2.21–3.21 Å, 1 Mn at 2.24 Å
Volume 151.4 Å³ per formula unit, formation energy -3.017 eV/atom

Ba2SrB18
Space group P4/mmm (No. 123), 21 atoms in the conventional cell
Cell: a = 4.228 Å, c = 12.686 Å
Ba ×2 at 0.0000 0.0000 0.3322; neighbours 24 B at 3.11 Å, 1 Sr at 4.21 Å, 5 Ba at 4.23–4.26 Å
Sr ×1 at 0.0000 0.0000 0.0000; neighbours 24 B at 3.09–3.11 Å, 2 Ba at 4.21 Å, 4 Sr at 4.23 Å
B ×8 at 0.2044 0.5000 0.1643; neighbours 5 B at 1.73–1.77 Å, 2 Sr at 3.09 Å, 2 Ba at 3.12 Å
B ×4 at 0.2048 0.5000 0.5000; neighbours 5 B at 1.73–1.77 Å, 4 Ba at 3.12 Å
B ×2 at 0.5000 0.5000 0.2633; neighbours 5 B at 1.75–1.77 Å, 4 Ba at 3.11 Å
B ×2 at 0.5000 0.5000 0.5988; neighbours 5 B at 1.75–1.77 Å, 4 Ba at 3.12 Å
B ×2 at 0.5000 0.5000 0.9332; neighbours 5 B at 1.70–1.76 Å, 4 Sr at 3.11 Å
Volume 226.8 Å³ per formula unit, formation energy -0.491 eV/atom